Polymorphs of Li2PtGe (computed, ±7 meV/atom)

a) Cm, 56.3 Å³ per formula unit, relative energy 0 meV/atom; a = 8.733 Å, b = 3.001 Å, c = 4.521 Å, β = 108.2 °
   Li (0.995, 0.000, 0.043): 5 Li at 2.44–3.00 Å, 4 Pt at 2.67–2.76 Å, 4 Ge at 2.74–3.09 Å
   Li (0.256, 0.500, 0.213): 5 Li at 2.44–3.00 Å, 4 Ge at 2.63–2.80 Å, 4 Pt at 2.71–3.07 Å
   Ge (0.243, 0.000, 0.683): 3 Pt at 2.48–2.52 Å, 8 Li at 2.63–3.09 Å
   Pt (0.006, 0.500, 0.561): 3 Ge at 2.48–2.52 Å, 8 Li at 2.67–3.07 Å, 2 Pt at 3.00 Å

b) Fm-3m, 51.3 Å³ per formula unit, relative energy 130 meV/atom; a = 5.899 Å
   Li (0.250, 0.250, 0.750): 4 Ge at 2.55 Å, 4 Pt at 2.55 Å, 6 Li at 2.95 Å
   Ge (0.500, 0.000, 0.500): 8 Li at 2.55 Å, 6 Pt at 2.95 Å
   Pt (0.500, 0.000, 0.000): 8 Li at 2.55 Å, 6 Ge at 2.95 Å

Polymorphs of Li2PtH6O6 (±10 kJ/mol)

1) P-31m, 115.2 Å³ per formula unit, relative energy 59.8 kJ/mol
   Li: 6 O at 2.09 Å
   H: 1 O at 0.96 Å
   Pt: 6 O at 2.01 Å
   O: 1 H at 0.96 Å, 1 Pt at 2.01 Å, 2 Li at 2.09 Å
2) P-3, 110.0 Å³ per formula unit, relative energy 0.0 kJ/mol
   Li: 6 O at 2.03–2.20 Å
   H: 1 O at 0.97 Å
   Pt: 6 O at 2.00 Å
   O: 1 H at 0.97 Å, 1 Pt at 2.00 Å, 2 Li at 2.03–2.20 Å

Polymorphs of Li2PtSn (±7 meV/atom)

A) Fm-3m, 57.2 Å³ per formula unit, energy above the lowest 172 meV/atom; a = 6.116 Å
   Li (0.750, 0.250, 0.750): 4 Pt at 2.65 Å, 4 Sn at 2.65 Å, 6 Li at 3.06 Å
   Sn (0.500, 0.000, 0.500): 8 Li at 2.65 Å, 6 Pt at 3.06 Å
   Pt (0.500, 0.000, 0.000): 8 Li at 2.65 Å, 6 Sn at 3.06 Å
B) F-43m, 61.0 Å³ per formula unit, energy above the lowest 0 meV/atom; a = 6.249 Å
   Li (0.750, 0.250, 0.250): 4 Li at 2.71 Å, 4 Pt at 2.71 Å, 6 Sn at 3.12 Å
   Li (0.000, 0.000, 0.000): 4 Li at 2.71 Å, 4 Sn at 2.71 Å, 6 Pt at 3.12 Å
   Sn (0.750, 0.250, 0.750): 10 Li at 2.71–3.12 Å, 4 Pt at 2.71 Å
   Pt (0.500, 0.500, 0.500): 10 Li at 2.71–3.12 Å, 4 Sn at 2.71 Å

Polymorphs of Li2S (±1.9 kJ/mol)

1) R3m, 44.7 Å³ per formula unit, relative energy 22.5 kJ/mol; a = 3.950 Å, c = 109.239 Å
   Li: 3 to 4 S at 2.34–2.61 Å
   S: 7 to 8 Li at 2.34–2.61 Å
2) Fm-3m, 45.2 Å³ per formula unit, relative energy 0.0 kJ/mol; a = 5.656 Å
   Li: 4 S at 2.45 Å
   S: 8 Li at 2.45 Å
3) Pnma, 42.3 Å³ per formula unit, relative energy 17.1 kJ/mol; a = 6.247 Å, b = 3.776 Å, c = 7.171 Å
   Li: 4 to 5 S at 2.38–2.85 Å
   S: 9 Li at 2.38–2.85 Å